# Relaxed crystal structure (calculated, ±0.03 eV/atom)

Cu7PSe6
Space group P2_13 (No. 198), 56 atoms in the conventional cell
Cell: a = 10.039 Å
Cu ×12 at 0.2278 0.9286 0.8986; neighbours 4 Se at 2.41–2.62 Å
Cu ×12 at 0.0241 0.7794 0.9922; neighbours 4 Se at 2.39–2.96 Å
Cu ×4 at 0.3502 0.8502 0.6498; neighbours 2 Se at 2.27–2.32 Å
P ×4 at 0.7448 0.2448 0.2552; neighbours 4 Se at 2.19–2.22 Å
Se ×4 at 0.8724 0.3724 0.1276; neighbours 1 P at 2.22 Å, 3 Cu at 2.48 Å
Se ×12 at 0.3699 0.8723 0.1097; neighbours 1 P at 2.19 Å, 3 Cu at 2.40–2.62 Å
Se ×4 at 0.2196 0.7196 0.7804; neighbours 7 Cu at 2.27–2.96 Å
Se ×4 at 0.4835 0.9835 0.5165; neighbours 7 Cu at 2.32–2.58 Å
Volume 252.9 Å³ per formula unit, formation energy -0.235 eV/atom

# Relaxed crystal structures (±0.05 eV per atom)

EuGaGe2O7
Space group P2_1/c (No. 14), 44 atoms in the conventional cell
Cell: a = 7.151 Å, b = 6.553 Å, c = 12.743 Å, β = 117.54 °
Eu ×4; neighbours 9 O at 2.30–2.66 Å
Ga ×4; neighbours 5 O at 1.85–1.99 Å
Ge ×4; neighbours 4 O at 1.70–1.77 Å
Ge ×4; neighbours 4 O at 1.73–1.79 Å
O ×4; neighbours 1 Ge at 1.75 Å, 1 Ga at 1.86 Å, 1 Eu at 2.46 Å
O ×4; neighbours 1 Ge at 1.70 Å, 2 Eu at 2.30–2.41 Å
O ×4; neighbours 1 Ge at 1.73 Å, 1 Ga at 1.99 Å, 1 Eu at 2.41 Å
O ×4; neighbours 2 Ge at 1.77–1.79 Å, 1 Eu at 2.66 Å
O ×4; neighbours 1 Ge at 1.73 Å, 1 Ga at 1.85 Å, 1 Eu at 2.32 Å
O ×4; neighbours 1 Ge at 1.77 Å, 1 Ga at 1.91 Å, 2 Eu at 2.49–2.65 Å
O ×4; neighbours 1 Ge at 1.74 Å, 1 Ga at 1.97 Å, 1 Eu at 2.60 Å
Volume 132.4 Å³ per formula unit, formation energy -26.87 eV per formula unit

MgCrBiO5
Space group P2_1/c (No. 14), 32 atoms in the conventional cell
Cell: a = 5.259 Å, b = 11.582 Å, c = 7.743 Å, β = 112.66 °
Mg ×4; neighbours 6 O at 2.03–2.14 Å
Cr ×4; neighbours 4 O at 1.68–1.72 Å
Bi ×4; neighbours 6 O at 2.14–2.77 Å
O ×4; neighbours 1 Cr at 1.70 Å, 1 Mg at 2.14 Å, 1 Bi at 2.45 Å
O ×4; neighbours 1 Cr at 1.72 Å, 1 Mg at 2.10 Å, 1 Bi at 2.27 Å
O ×4; neighbours 1 Cr at 1.68 Å, 1 Mg at 2.03 Å, 1 Bi at 2.77 Å
O ×4; neighbours 2 Mg at 2.06–2.13 Å, 2 Bi at 2.14–2.19 Å
O ×4; neighbours 1 Cr at 1.71 Å, 1 Mg at 2.05 Å, 1 Bi at 2.47 Å
Volume 108.8 Å³ per formula unit, formation energy -15.52 eV per formula unit

La2Mo6TeO35
Space group P2_1 (No. 4), 88 atoms in the conventional cell
Cell: a = 10.116 Å, b = 12.909 Å, c = 10.332 Å, β = 109.83 °
La ×2; neighbours 9 O at 2.38–2.95 Å
La ×2; neighbours 10 O at 2.41–3.39 Å
Te ×2; neighbours 6 O at 1.91–1.94 Å
Mo ×2; neighbours 6 O at 1.73–2.32 Å
Mo ×2; neighbours 6 O at 1.73–2.27 Å
Mo ×2; neighbours 6 O at 1.74–2.27 Å
Mo ×2; neighbours 6 O at 1.74–2.23 Å
Mo ×2; neighbours 6 O at 1.68–2.29 Å
Mo ×2; neighbours 6 O at 1.68–2.40 Å
O ×2; neighbours 1 Mo at 1.75 Å, 1 La at 2.44 Å
O ×2; neighbours 1 Mo at 1.74 Å, 1 La at 2.54 Å
O ×2; neighbours 1 O at 1.24 Å
O ×2; neighbours 1 O at 1.28 Å, 1 La at 2.79 Å
O ×2; neighbours 1 Mo at 1.73 Å, 1 La at 2.64 Å
O ×2; neighbours 1 Mo at 1.74 Å, 1 La at 2.54 Å
O ×2; neighbours 1 Te at 1.91 Å, 2 Mo at 2.15–2.29 Å
O ×2; neighbours 1 Te at 1.92 Å, 2 Mo at 2.27–2.40 Å, 1 La at 2.95 Å
O ×2; neighbours 1 Mo at 1.76 Å, 1 La at 2.41 Å
O ×2; neighbours 1 Mo at 1.76 Å, 1 La at 2.38 Å
O ×2; neighbours 1 Mo at 1.68 Å
O ×2; neighbours 1 Mo at 1.68 Å
O ×2; neighbours 2 Mo at 1.91–2.06 Å, 1 La at 2.49 Å
O ×2; neighbours 2 Mo at 1.92–2.06 Å, 1 La at 2.58 Å
O ×2; neighbours 1 Te at 1.94 Å, 2 Mo at 2.13–2.17 Å
O ×2; neighbours 1 Te at 1.91 Å, 2 Mo at 2.16–2.32 Å
O ×2; neighbours 1 La at 2.75 Å
O ×2; neighbours 1 O at 1.20 Å
O ×2; neighbours 1 O at 1.25 Å
O ×2; neighbours 1 O at 1.29 Å, 1 La at 2.67 Å
O ×2; neighbours 1 O at 1.20 Å, 1 La at 2.74 Å
O ×2; neighbours 1 O at 1.20 Å, 1 La at 2.98 Å
O ×2; neighbours 2 Mo at 1.80–2.02 Å
O ×2; neighbours 2 Mo at 1.82–2.06 Å
O ×2; neighbours 2 Mo at 1.86–1.94 Å
O ×2; neighbours 2 Mo at 1.86–1.95 Å
O ×2; neighbours 1 Mo at 1.74 Å, 1 La at 2.41 Å
O ×2; neighbours 1 Mo at 1.74 Å, 1 La at 2.47 Å
O ×2; neighbours 1 Te at 1.94 Å, 2 Mo at 2.12–2.23 Å
O ×2; neighbours 1 Te at 1.91 Å, 2 Mo at 2.22–2.27 Å
O ×2; neighbours 1 Mo at 1.74 Å, 1 La at 2.48 Å
O ×2; neighbours 1 Mo at 1.73 Å, 1 La at 2.60 Å
O ×2; neighbours 2 O at 1.25–1.28 Å
O ×2; neighbours 2 O at 1.24–1.29 Å, 1 La at 3.39 Å
O ×2; neighbours 1 O at 1.20 Å
Volume 634.6 Å³ per formula unit, formation energy -65.34 eV per formula unit

HgNO4
Space group P2_1/c (No. 14), 24 atoms in the conventional cell
Cell: a = 6.093 Å, b = 7.107 Å, c = 8.153 Å, β = 117.13 °
Hg ×4; neighbours 4 O at 2.03–2.77 Å
N ×4; neighbours 3 O at 1.23–1.27 Å
O ×4; neighbours 2 Hg at 2.03 Å
O ×4; neighbours 1 N at 1.25 Å, 1 Hg at 2.72 Å
O ×4; neighbours 1 N at 1.27 Å
O ×4; neighbours 1 N at 1.23 Å, 1 Hg at 2.77 Å
Volume 78.5 Å³ per formula unit, formation energy -0.40 eV per formula unit

LaMoN3
Space group C2/c (No. 15), 40 atoms in the conventional cell
Cell: a = 10.768 Å, b = 9.994 Å, c = 6.236 Å, β = 107.12 °
La ×4; neighbours 8 N at 2.54–2.92 Å
La ×4; neighbours 6 N at 2.43–2.55 Å
Mo ×8; neighbours 4 N at 1.76–1.97 Å
N ×8; neighbours 1 Mo at 1.76 Å, 2 La at 2.43–2.54 Å
N ×8; neighbours 1 Mo at 1.82 Å, 3 La at 2.47–2.59 Å
N ×8; neighbours 2 Mo at 1.92–1.97 Å, 2 La at 2.78–2.92 Å
Volume 80.2 Å³ per formula unit, formation energy -4.18 eV per formula unit

CaNb2Te4Cl10O
Space group P1 (No. 1), 18 atoms in the conventional cell
Cell: a = 6.214 Å, b = 9.021 Å, c = 9.526 Å, α = 98.10 °, β = 108.57 °, γ = 100.04 °
Ca ×1; neighbours 6 Cl at 2.64–2.81 Å, 1 Te at 3.74 Å
Nb ×1; neighbours 1 O at 1.80 Å, 5 Cl at 2.30–2.56 Å
Nb ×1; neighbours 1 O at 1.98 Å, 5 Cl at 2.29–2.48 Å
Te ×1; neighbours 2 Te at 2.72–2.74 Å
Te ×1; neighbours 2 Te at 2.73 Å
Te ×1; neighbours 2 Te at 2.72–2.74 Å
Te ×1; neighbours 2 Te at 2.73 Å, 1 Ca at 3.74 Å
Cl ×1; neighbours 1 Nb at 2.47 Å, 1 Ca at 2.81 Å
Cl ×1; neighbours 1 Nb at 2.30 Å
Cl ×1; neighbours 1 Nb at 2.46 Å, 1 Ca at 2.69 Å
Cl ×1; neighbours 1 Nb at 2.36 Å
Cl ×1; neighbours 1 Nb at 2.29 Å
Cl ×1; neighbours 1 Nb at 2.48 Å, 1 Ca at 2.64 Å
Cl ×1; neighbours 1 Nb at 2.32 Å
Cl ×1; neighbours 1 Nb at 2.47 Å, 1 Ca at 2.72 Å
Cl ×1; neighbours 1 Nb at 2.47 Å, 1 Ca at 2.71 Å
Cl ×1; neighbours 1 Nb at 2.56 Å, 1 Ca at 2.76 Å
O ×1; neighbours 2 Nb at 1.80–1.98 Å
Volume 487.3 Å³ per formula unit, formation energy -24.36 eV per formula unit

CdGa2Se4
Space group I-4 (No. 82), 14 atoms in the conventional cell
Cell: a = 5.713 Å, c = 10.744 Å
Cd ×2; neighbours 4 Se at 2.62 Å
Ga ×2; neighbours 4 Se at 2.42 Å
Ga ×2; neighbours 4 Se at 2.41 Å
Se ×8; neighbours 2 Ga at 2.41 Å, 1 Cd at 2.62 Å
Volume 175.4 Å³ per formula unit, formation energy -5.43 eV per formula unit

GeSb3
Space group Ama2 (No. 40), 16 atoms in the conventional cell
Cell: a = 5.881 Å, b = 11.815 Å, c = 6.143 Å
Ge ×4; neighbours 5 Sb at 2.74–2.95 Å
Sb ×4; neighbours 3 Ge at 2.85–2.95 Å, 3 Sb at 2.86–3.29 Å
Sb ×4; neighbours 5 Sb at 2.86–3.29 Å, 1 Ge at 2.90 Å
Sb ×4; neighbours 1 Ge at 2.74 Å, 4 Sb at 2.96–3.08 Å
Volume 106.7 Å³ per formula unit, formation energy 0.50 eV per formula unit